## Polymorphs of Mg14CuCrO16 (computed, ±20 kJ/mol)

a) Pmmm, 295.7 Å³ per formula unit, relative energy 0.0 kJ/mol; a = 4.164 Å, b = 8.399 Å, c = 8.455 Å
   Mg: 6 O at 1.99–2.18 Å
   Cr: 6 O at 1.94–2.08 Å
   Cu: 6 O at 2.08–2.29 Å
   O: 4 to 6 Mg at 1.99–2.18 Å, 0 to 2 Cu at 2.08–2.29 Å, 0 to 2 Cr at 1.94–2.08 Å
b) P4/mmm, 296.0 Å³ per formula unit, relative energy 33.1 kJ/mol; a = 8.426 Å, c = 4.170 Å
   Mg: 6 O at 1.96–2.21 Å
   Cr: 6 O at 2.01–2.08 Å
   Cu: 6 O at 2.08–2.25 Å
   O: 4 to 6 Mg at 1.96–2.21 Å, 0 to 2 Cu at 2.08–2.25 Å, 0 to 2 Cr at 2.01–2.08 Å